Crystal structures (calculated, ±0.05 eV per atom)

MgTi3
Space group I4/mmm (No. 139), 8 atoms in the conventional cell
Cell: a = 4.126 Å, c = 8.528 Å
Mg ×2; neighbours 12 Ti at 2.92–2.97 Å
Ti ×2; neighbours 4 Mg at 2.92 Å, 8 Ti at 2.97 Å
Ti ×4; neighbours 8 Ti at 2.92–2.97 Å, 4 Mg at 2.97 Å
Volume 72.6 Å³ per formula unit, formation energy 0.62 eV per formula unit
Same arrangement of atoms: VPt3, Sn3Bi, Tb3Ho, MgAl3

---

K3NaFeCl6
Space group R-3m (No. 166), 33 atoms in the conventional cell
Cell: a = 12.573 Å, c = 6.778 Å
K ×9; neighbours 6 Cl at 3.06–3.17 Å
Na ×3; neighbours 6 Cl at 2.78 Å
Fe ×3; neighbours 6 Cl at 2.50 Å
Cl ×18; neighbours 1 Fe at 2.50 Å, 1 Na at 2.78 Å, 3 K at 3.06–3.17 Å
Volume 309.3 Å³ per formula unit, formation energy -21.03 eV per formula unit

---

K6BiH3Cl8F4
Space group P6_3mc (No. 186), 44 atoms in the conventional cell
Cell: a = 9.027 Å, c = 14.277 Å
K ×6; neighbours 6 Cl at 3.02–3.22 Å
K ×6; neighbours 2 F at 2.66 Å, 6 Cl at 3.16–3.26 Å
Bi ×2; neighbours 6 Cl at 2.70 Å
H ×6; neighbours 1 F at 0.98 Å
Cl ×6; neighbours 1 Bi at 2.70 Å, 4 K at 3.22–3.26 Å
Cl ×6; neighbours 1 Bi at 2.70 Å, 4 K at 3.21–3.26 Å
Cl ×2; neighbours 6 K at 3.02–3.16 Å
Cl ×2; neighbours 6 K at 3.03–3.17 Å
F ×2
F ×6; neighbours 1 H at 0.98 Å, 2 K at 2.66 Å
Volume 503.8 Å³ per formula unit, formation energy -44.04 eV per formula unit

---

Zr2TaN3
Space group P-62m (No. 189), 6 atoms in the conventional cell
Cell: a = 5.360 Å, c = 3.016 Å
Zr ×2; neighbours 6 N at 2.25 Å
Ta ×1; neighbours 3 N at 2.04 Å
N ×3; neighbours 1 Ta at 2.04 Å, 4 Zr at 2.25 Å
Volume 75.0 Å³ per formula unit, formation energy -8.85 eV per formula unit
Same arrangement of atoms: Hf2TaN3, Mn2TaO3

---

Zn3P2O8
Space group C2/c (No. 15), 52 atoms in the conventional cell
Cell: a = 8.170 Å, b = 5.632 Å, c = 14.943 Å, β = 105.08 °
Zn ×8; neighbours 4 O at 1.89–2.00 Å
Zn ×4; neighbours 4 O at 1.90–1.99 Å
P ×8; neighbours 4 O at 1.51–1.56 Å
O ×8; neighbours 1 P at 1.56 Å, 2 Zn at 1.96–1.99 Å
O ×8; neighbours 1 P at 1.51 Å, 1 Zn at 1.90 Å
O ×8; neighbours 1 P at 1.52 Å, 1 Zn at 1.89 Å
O ×8; neighbours 1 P at 1.55 Å, 2 Zn at 1.95–2.00 Å
Volume 166.0 Å³ per formula unit, formation energy -30.05 eV per formula unit

---

Mg11Cu2O13
Space group Cm (No. 8), 52 atoms in the conventional cell
Cell: a = 38.808 Å, b = 4.153 Å, c = 2.984 Å, β = 94.41 °
Mg ×2; neighbours 6 O at 2.05–2.11 Å
Mg ×2; neighbours 6 O at 2.08–2.10 Å
Mg ×2; neighbours 6 O at 2.05–2.11 Å
Mg ×2; neighbours 6 O at 2.02–2.21 Å
Mg ×2; neighbours 6 O at 2.02–2.21 Å
Mg ×2; neighbours 6 O at 2.05–2.11 Å
Mg ×2; neighbours 6 O at 2.02–2.21 Å
Mg ×2; neighbours 6 O at 2.06–2.11 Å
Mg ×2; neighbours 6 O at 2.08–2.11 Å
Mg ×2; neighbours 6 O at 2.08–2.11 Å
Mg ×2; neighbours 6 O at 2.02–2.21 Å
Cu ×2; neighbours 6 O at 1.97–2.32 Å
Cu ×2; neighbours 6 O at 1.97–2.33 Å
O ×2; neighbours 4 Mg at 2.02–2.21 Å, 2 Cu at 2.08 Å
O ×2; neighbours 2 Cu at 1.97–2.32 Å, 4 Mg at 2.05–2.11 Å
O ×2; neighbours 6 Mg at 2.08–2.11 Å
O ×2; neighbours 6 Mg at 2.08–2.11 Å
O ×2; neighbours 2 Cu at 1.97–2.32 Å, 4 Mg at 2.05–2.11 Å
O ×2; neighbours 6 Mg at 2.05–2.16 Å
O ×2; neighbours 4 Mg at 2.02–2.21 Å, 2 Cu at 2.08 Å
O ×2; neighbours 6 Mg at 2.05–2.16 Å
O ×2; neighbours 6 Mg at 2.06–2.16 Å
O ×2; neighbours 6 Mg at 2.08–2.10 Å
O ×2; neighbours 2 Cu at 1.97–2.33 Å, 4 Mg at 2.05–2.11 Å
O ×2; neighbours 6 Mg at 2.05–2.16 Å
O ×2; neighbours 2 Cu at 1.97–2.33 Å, 4 Mg at 2.06–2.11 Å
Volume 239.8 Å³ per formula unit, formation energy -71.51 eV per formula unit

---

Li2CaAl
Space group Fm-3m (No. 225), 16 atoms in the conventional cell
Cell: a = 6.952 Å
Li ×8; neighbours 4 Al at 3.01 Å, 4 Ca at 3.01 Å
Ca ×4; neighbours 8 Li at 3.01 Å, 6 Al at 3.48 Å
Al ×4; neighbours 8 Li at 3.01 Å, 6 Ca at 3.48 Å
Volume 84.0 Å³ per formula unit, formation energy -0.45 eV per formula unit
Same arrangement of atoms: CaPmZn2, Li2YTl, NaErTl2, Mg2YSc

---

Mg2SnWO6
Space group P1 (No. 1), 10 atoms in the conventional cell
Cell: a = 5.115 Å, b = 5.577 Å, c = 5.593 Å, α = 74.54 °, β = 68.18 °, γ = 67.95 °
Mg ×1; neighbours 5 O at 1.99–2.13 Å
Mg ×1; neighbours 5 O at 2.00–2.11 Å
Sn ×1; neighbours 4 O at 2.04–2.74 Å
W ×1; neighbours 6 O at 1.82–2.02 Å
O ×1; neighbours 1 W at 1.95 Å, 2 Mg at 2.07–2.13 Å, 1 Sn at 2.63 Å
O ×1; neighbours 1 W at 1.94 Å, 2 Mg at 2.05–2.10 Å, 1 Sn at 2.74 Å
O ×1; neighbours 1 W at 1.82 Å, 2 Mg at 2.02–2.11 Å
O ×1; neighbours 1 W at 1.82 Å, 2 Mg at 2.02–2.12 Å
O ×1; neighbours 1 Mg at 2.00 Å, 1 W at 2.02 Å, 1 Sn at 2.04 Å
O ×1; neighbours 1 Mg at 1.99 Å, 1 W at 2.01 Å, 1 Sn at 2.04 Å
Volume 135.8 Å³ per formula unit, formation energy -23.00 eV per formula unit